Relaxed crystal structures (computed, ±0.7 kcal/mol per atom)

### Nd8Sb2S15
Space group I4_1cd (No. 110), 200 atoms in the conventional cell
Cell: a = 15.468 Å, c = 19.548 Å
Nd ×16 at 0.8488 0.4805 0.4327; neighbours 7 S at 2.70–3.02 Å
Nd ×16 at 0.6529 0.4806 0.3150; neighbours 7 S at 2.70–2.98 Å
Nd ×16 at 0.8617 0.2076 0.4311; neighbours 8 S at 2.87–3.22 Å
Nd ×16 at 0.6490 0.3565 0.5003; neighbours 8 S at 2.83–2.95 Å
Sb ×16 at 0.6030 0.2160 0.3478; neighbours 3 S at 2.46–2.50 Å
S ×8 at 0.0000 0.0000 0.7497; neighbours 4 Nd at 2.70 Å
S ×16 at 0.5360 0.3546 0.3797; neighbours 1 Sb at 2.46 Å, 3 Nd at 2.94–3.03 Å
S ×16 at 0.8280 0.0269 0.4501; neighbours 4 Nd at 2.75–2.87 Å
S ×16 at 0.7521 0.3407 0.3744; neighbours 5 Nd at 2.87–2.94 Å
S ×16 at 0.1511 0.9603 0.1232; neighbours 1 Sb at 2.47 Å, 3 Nd at 2.89–2.91 Å
S ×16 at 0.6727 0.0239 0.2949; neighbours 4 Nd at 2.80–2.89 Å
S ×16 at 0.8331 0.3437 0.5339; neighbours 5 Nd at 2.91–2.96 Å
S ×16 at 0.6604 0.1722 0.4621; neighbours 1 Sb at 2.50 Å, 4 Nd at 2.95–3.22 Å
Volume 584.6 Å³ per formula unit, formation energy -1152 kcal/mol

### Ba2CaMoO6
Space group Fm-3m (No. 225), 40 atoms in the conventional cell
Cell: a = 8.345 Å
Ba ×8 at 0.7500 0.7500 0.2500; neighbours 12 O at 2.96 Å
Ca ×4 at 0.5000 0.5000 0.5000; neighbours 6 O at 2.26 Å
Mo ×4 at 0.0000 0.0000 0.0000; neighbours 6 O at 1.91 Å
O ×24 at 0.0000 0.0000 0.2291; neighbours 1 Mo at 1.91 Å, 1 Ca at 2.26 Å, 4 Ba at 2.96 Å
Volume 145.3 Å³ per formula unit, formation energy -681 kcal/mol